# Crystal structure (computed, from a machine-learned potential, ±0.03 eV/atom)

### Na7Sr6Nd7Ti20O60
Space group P1 (No. 1), 100 atoms in the conventional cell
Cell: a = 5.455 Å, b = 5.469 Å, c = 45.484 Å, α = 93.19 °, β = 90.07 °, γ = 119.84 °
Na: neighbours 6 to 12 O at 2.35–3.04 Å
Sr: neighbours 12 O at 2.46–3.20 Å
Nd: neighbours 9 to 12 O at 2.31–3.18 Å
Ti: neighbours 6 O at 1.79–2.27 Å
O: neighbours 2 Ti at 1.79–2.27 Å, 0 to 3 Nd at 2.31–3.18 Å, 0 to 2 Na at 2.35–3.04 Å, 0 to 2 Sr at 2.46–3.20 Å
Volume 1174.6 Å³ per formula unit, formation energy −3.301 eV/atom